## Relaxed crystal structure (calculated, from a machine-learned potential, ±3 kJ/mol per atom)

### CuO2F
Space group C222_1 (No. 20), 16 atoms in the conventional cell
Cell: a = 6.106 Å, b = 6.305 Å, c = 4.510 Å
Cu ×4 at 0.0000 0.7121 0.7500
O ×8 at 0.6268 0.3989 0.4760
F ×4 at 0.8836 0.5000 0.0000
Volume 43.4 Å³ per formula unit, formation energy -266 kJ/mol